## Relaxed crystal structure (computed, ±3 kJ/mol per atom)

Er4CrS7
Space group P1 (No. 1), 12 atoms in the conventional cell
Cell: a = 3.767 Å, b = 6.429 Å, c = 11.286 Å, α = 105.58 °, β = 90.73 °, γ = 105.64 °
Er ×1 at 0.3214 0.6286 0.2181; neighbours 8 S at 2.68–3.18 Å
Er ×1 at 0.6960 0.3934 0.8056; neighbours 7 S at 2.67–2.91 Å
Er ×1 at 0.0075 0.0128 0.0068; neighbours 6 S at 2.63–2.72 Å
Er ×1 at 0.8658 0.7632 0.5658; neighbours 6 S at 2.62–2.76 Å
Cr ×1 at 0.1124 0.2231 0.4244; neighbours 6 S at 2.42–2.75 Å
S ×1 at 0.2469 0.4991 0.6364; neighbours 1 Cr at 2.52 Å, 4 Er at 2.76–2.91 Å
S ×1 at 0.7579 0.4562 0.3514; neighbours 2 Cr at 2.53–2.75 Å, 3 Er at 2.63–2.83 Å
S ×1 at 0.6674 0.3368 0.0530; neighbours 5 Er at 2.67–2.93 Å
S ×1 at 0.3478 0.6909 0.9475; neighbours 5 Er at 2.66–3.18 Å
S ×1 at 0.9664 0.9408 0.2255; neighbours 1 Cr at 2.42 Å, 3 Er at 2.63–2.69 Å
S ×1 at 0.0457 0.0769 0.7836; neighbours 4 Er at 2.66–2.69 Å
S ×1 at 0.4647 0.9783 0.4819; neighbours 2 Cr at 2.51–2.71 Å, 3 Er at 2.62–3.15 Å
Volume 252.5 Å³ per formula unit, formation energy -2432 kJ/mol